## Crystal structure (calculated, from a machine-learned potential, ±3 kJ/mol per atom)

Li3CuF6
Space group Pn-3 (No. 201), 40 atoms in the conventional cell, origin choice 2
Cell: a = 7.258 Å
Li ×6 at 0.7500 0.7500 0.2500
Li ×4 at 0.0000 0.5000 0.5000
Li ×2 at 0.2500 0.2500 0.2500
Cu ×4 at 0.0000 0.5000 0.0000
F ×24 at 0.9461 0.4310 0.2417
Volume 95.6 Å³ per formula unit, formation energy -2381 kJ/mol